## Relaxed crystal structure (calculated, machine-learned potential, ±0.7 kcal/mol per atom)

Zn2SiO4
Space group Fd-3m (No. 227), 56 atoms in the conventional cell, origin choice 2
Cell: a = 8.115 Å
Zn ×16 at 0.2500 0.7500 0.5000
Si ×8 at 0.3750 0.3750 0.3750
O ×32 at 0.2428 0.0072 0.5072
Volume 66.8 Å³ per formula unit, formation energy -379 kcal/mol
Same arrangement of atoms: CuIr2S4, MgLa2Se4, MgHo2S4, AlV2O4